## Crystal structure (calculated, from a machine-learned potential, ±5 kJ/mol per atom)

YMoN3
Space group C2/c (No. 15), 40 atoms in the conventional cell
Cell: a = 10.713 Å, b = 9.229 Å, c = 6.033 Å, β = 108.14 °
Y ×4 at 0.0000 0.0865 0.7500
Y ×4 at 0.0000 0.3185 0.2500
Mo ×8 at 0.7904 0.4053 0.7489
N ×8 at 0.8892 0.8859 0.8512
N ×8 at 0.1361 0.5291 0.4894
N ×8 at 0.1375 0.2397 0.6373
Volume 70.8 Å³ per formula unit, formation energy -427 kJ/mol


## Crystal structures

Zn2MoN3
Space group Cm (No. 8), 24 atoms in the conventional cell
Cell: a = 5.711 Å, b = 9.870 Å, c = 5.202 Å, β = 94.93 °
Zn ×4 at 0.1616 0.3325 0.4761; neighbours 4 N at 2.02–2.05 Å
Zn ×4 at 0.8430 0.6618 0.9594; neighbours 4 N at 2.02–2.09 Å
Mo ×2 at 0.3451 0.5000 0.9805; neighbours 4 N at 1.86–2.01 Å, 1 Mo at 2.82 Å
Mo ×2 at 0.6695 0.5000 0.4200; neighbours 4 N at 1.85–2.03 Å, 1 Mo at 2.82 Å
N ×4 at 0.1886 0.3420 0.8715; neighbours 1 Mo at 1.86 Å, 3 Zn at 2.02–2.06 Å
N ×4 at 0.8158 0.6622 0.3571; neighbours 1 Mo at 1.85 Å, 3 Zn at 2.02–2.09 Å
N ×2 at 0.3212 0.5000 0.3530; neighbours 2 Mo at 1.95–1.99 Å, 2 Zn at 2.02 Å
N ×2 at 0.6461 0.5000 0.8071; neighbours 2 Mo at 2.01–2.03 Å, 2 Zn at 2.07 Å
Volume 73.0 Å³ per formula unit, formation energy -91 kJ/mol

ZrMoN3
Space group P-1 (No. 2), 20 atoms in the conventional cell
Cell: a = 5.796 Å, b = 6.835 Å, c = 8.226 Å, α = 68.28 °, β = 72.15 °, γ = 76.69 °
Zr ×2 at 0.4039 0.6817 0.2922; neighbours 6 N at 2.09–2.30 Å
Zr ×2 at 0.8513 0.8241 0.8064; neighbours 5 N at 2.05–2.22 Å
Mo ×2 at 0.9405 0.6361 0.2365; neighbours 5 N at 1.81–2.71 Å
Mo ×2 at 0.5127 0.7884 0.5997; neighbours 5 N at 1.77–2.16 Å, 1 Mo at 2.74 Å
N ×2 at 0.2279 0.7125 0.7439; neighbours 2 Mo at 1.77–2.71 Å, 1 Zr at 2.11 Å
N ×2 at 0.7604 0.5648 0.7526; neighbours 2 Mo at 1.95–2.16 Å, 2 Zr at 2.18–2.30 Å
N ×2 at 0.6200 0.0283 0.6319; neighbours 2 Mo at 2.01–2.12 Å, 2 Zr at 2.15–2.25 Å
N ×2 at 0.9267 0.1383 0.7846; neighbours 1 Mo at 1.81 Å, 2 Zr at 2.16–2.22 Å
N ×2 at 0.2841 0.2611 0.9199; neighbours 1 Mo at 1.94 Å, 2 Zr at 2.05–2.09 Å
N ×2 at 0.3067 0.4061 0.5507; neighbours 2 Mo at 1.87–2.04 Å, 2 Zr at 2.27 Å
Volume 71.4 Å³ per formula unit, formation energy -307 kJ/mol

Na3Mo
Space group I4/mmm (No. 139), 8 atoms in the conventional cell
Cell: a = 4.915 Å, c = 9.780 Å
Na ×4 at 0.0000 0.5000 0.2500; neighbours 8 Na at 3.47 Å, 4 Mo at 3.47 Å
Na ×2 at 0.0000 0.0000 0.5000; neighbours 8 Na at 3.47 Å, 4 Mo at 3.48 Å
Mo ×2 at 0.0000 0.0000 0.0000; neighbours 12 Na at 3.47 Å
Volume 118.1 Å³ per formula unit, formation energy 418 kJ/mol
Same arrangement of atoms: PdPt3, La3Lu, KNd3, Ag3P